## Relaxed crystal structures (calculated, machine-learned potential, ±1.2 kcal/mol per atom)

Cs3Rb5Mo12P12O68
Space group P1 (No. 1), 100 atoms in the conventional cell
Cell: a = 9.475 Å, b = 10.707 Å, c = 15.443 Å, α = 71.17 °, β = 89.93 °, γ = 89.89 °
Cs: neighbours 12 to 13 O at 3.14–4.06 Å
Rb: neighbours 8 to 11 O at 2.79–3.68 Å
Mo: neighbours 6 O at 1.67–2.28 Å
P: neighbours 4 O at 1.51–1.55 Å
O: neighbours 1 to 2 Mo at 1.67–2.28 Å, 0 to 2 Cs at 3.14–4.06 Å, 0 to 2 Rb at 2.79–3.68 Å, 0 to 1 P at 1.51–1.55 Å
Volume 1482.8 Å³ per formula unit, formation energy -5365 kcal/mol

RbMn6As7O24
Space group P2_1/m (No. 11), 76 atoms in the conventional cell
Cell: a = 5.512 Å, b = 27.540 Å, c = 6.798 Å, β = 107.49 °
Rb ×2; neighbours 12 O at 2.81–3.56 Å
Mn ×4; neighbours 6 O at 2.14–2.32 Å
Mn ×4; neighbours 6 O at 2.13–2.26 Å
Mn ×4; neighbours 6 O at 2.12–2.32 Å
As ×2; neighbours 4 O at 1.65–1.71 Å
As ×4; neighbours 4 O at 1.67–1.73 Å
As ×4; neighbours 4 O at 1.64–1.73 Å
As ×4; neighbours 4 O at 1.65–1.79 Å
O ×2; neighbours 1 As at 1.65 Å, 2 Mn at 2.32 Å, 1 Rb at 3.01 Å
O ×4; neighbours 1 As at 1.66 Å, 2 Mn at 2.13–2.23 Å
O ×4; neighbours 1 As at 1.67 Å, 2 Mn at 2.17–2.26 Å, 1 Rb at 3.45 Å
O ×4; neighbours 1 As at 1.67 Å, 2 Mn at 2.16–2.19 Å
O ×4; neighbours 1 As at 1.67 Å, 2 Mn at 2.14–2.32 Å
O ×4; neighbours 1 As at 1.67 Å, 2 Mn at 2.17–2.20 Å
O ×2; neighbours 1 As at 1.65 Å, 2 Mn at 2.22 Å, 1 Rb at 2.94 Å
O ×4; neighbours 1 As at 1.68 Å, 2 Mn at 2.18–2.22 Å
O ×4; neighbours 2 As at 1.71–1.79 Å, 1 Rb at 2.95 Å
O ×4; neighbours 1 As at 1.65 Å, 1 Mn at 2.12 Å, 2 Rb at 2.81–3.56 Å
O ×4; neighbours 2 As at 1.73 Å
O ×4; neighbours 1 As at 1.67 Å, 2 Mn at 2.13–2.16 Å
O ×4; neighbours 1 As at 1.64 Å, 1 Mn at 2.12 Å, 1 Rb at 3.05 Å
Volume 492.1 Å³ per formula unit, formation energy -1602 kcal/mol

CoMnH18C6N12
Space group R-3 (No. 148), 114 atoms in the conventional cell
Cell: a = 10.928 Å, c = 10.761 Å
Mn ×3; neighbours 6 C at 1.98 Å
Co ×3; neighbours 6 N at 1.96 Å
H ×18; neighbours 1 N at 1.03 Å
H ×18; neighbours 1 N at 1.02 Å
H ×18; neighbours 1 N at 1.02 Å
C ×18; neighbours 1 N at 1.17 Å, 1 Mn at 1.98 Å
N ×18; neighbours 3 H at 1.02 Å, 1 Co at 1.96 Å
N ×18; neighbours 1 C at 1.17 Å
Volume 371.0 Å³ per formula unit, formation energy -103 kcal/mol